# Ternary selenides from SrSe and selenides of the lanthanides (calculated, ±0.2 eV)

- La: reaction La2Se3 + SrSe ⟶ SrLa2Se4, reaction energy per formula unit formed -0.16 eV
- Ce: reaction Ce2Se3 + SrSe ⟶ SrCe2Se4, reaction energy per formula unit formed -0.11 eV
- Pr: reaction Pr2Se3 + SrSe ⟶ SrPr2Se4, reaction energy per formula unit formed -0.07 eV
- Nd: reaction Nd2Se3 + SrSe ⟶ SrNd2Se4, reaction energy per formula unit formed -0.06 eV
- Sm: reaction Sm2Se3 + SrSe ⟶ SrSm2Se4, reaction energy per formula unit formed 0.05 eV
- Gd: reaction Gd2Se3 + SrSe ⟶ SrGd2Se4, reaction energy per formula unit formed 0.15 eV
- Tb: reaction Tb2Se3 + SrSe ⟶ SrTb2Se4, reaction energy per formula unit formed -0.07 eV
- Dy: reaction Dy2Se3 + SrSe ⟶ SrDy2Se4, reaction energy per formula unit formed -0.20 eV
- Er: reaction Er2Se3 + SrSe ⟶ SrEr2Se4, reaction energy per formula unit formed -0.33 eV
- Lu: reaction Lu2Se3 + SrSe ⟶ SrLu2Se4, reaction energy per formula unit formed -0.27 eV

---

# Ternary selenides from BaSe and selenides of the lanthanides

| element | reaction | reaction energy per formula unit formed (eV) | change in volume (%) |
| --- | --- | --- | --- |
| La | La2Se3 + BaSe -> BaLa2Se4 | −0.15 | −6.4 |
| Pr | Pr2Se3 + BaSe -> BaPr2Se4 | 0.00 | −6.1 |
| Nd | Nd2Se3 + BaSe -> BaNd2Se4 | 0.03 | −6.0 |
| Sm | Sm2Se3 + BaSe -> BaSm2Se4 | −0.21 | 4.8 |
| Gd | Gd2Se3 + BaSe -> BaGd2Se4 | −0.25 | 4.7 |
| Dy | Dy2Se3 + BaSe -> BaDy2Se4 | −0.48 | 4.3 |
| Er | Er2Se3 + BaSe -> BaEr2Se4 | −0.59 | −6.6 |
| Tm | Tm2Se3 + BaSe -> BaTm2Se4 | −0.58 | −6.5 |
| Lu | Lu2Se3 + BaSe -> BaLu2Se4 | −0.50 | −6.1 |

---

# Ternary selenides from Cr2Se3 and selenides of the alkali metals (±10 kcal/mol)

element: Na, K, Rb, Cs
reaction: Na2Se + 5 Cr2Se3 -> 2 NaCr5Se8, K2Se + 5 Cr2Se3 -> 2 KCr5Se8, Rb2Se + 5 Cr2Se3 -> 2 RbCr5Se8, Cs2Se + 5 Cr2Se3 -> 2 CsCr5Se8
reaction energy per formula unit formed (kcal/mol): -4, -20, -24, -27
change in volume (%): 2.3, -1.7, -3.2, -1.9

---

# Ternary selenides from Cr2Se3 and selenides of the 3d metals (±20 kJ/mol)

- Mn: reaction MnSe + Cr2Se3 -> MnCr2Se4, reaction energy per formula unit formed -10 kJ/mol, change in volume 2.2 %
- Fe: reaction FeSe + Cr2Se3 -> Cr2FeSe4, reaction energy per formula unit formed -13 kJ/mol, change in volume -2.8 %
- Ni: reaction NiSe + Cr2Se3 -> NiCr2Se4, reaction energy per formula unit formed 8 kJ/mol, change in volume -1.1 %
- Cu: reaction CuSe + Cr2Se3 -> CuCr2Se4, reaction energy per formula unit formed -29 kJ/mol, change in volume 0.3 %
- Zn: reaction ZnSe + Cr2Se3 -> ZnCr2Se4, reaction energy per formula unit formed -16 kJ/mol, change in volume 0.6 %

---

# Ternary selenides from Ga2Se3 and selenides of the alkaline earth metals

Ca: reaction CaSe + Ga2Se3 = CaGa2Se4; energy per formula unit of product -9 kJ/mol. Sr: reaction SrSe + Ga2Se3 = SrGa2Se4; energy per formula unit of product -37 kJ/mol. Ba: reaction BaSe + Ga2Se3 = BaGa2Se4; energy per formula unit of product -65 kJ/mol.

---

# Ternary selenides from Ga2Se3 and selenides of the alkali metals (±5 kcal/mol)

| element | reaction | reaction energy per formula unit formed (kcal/mol) |
| --- | --- | --- |
| Na | 3 Na2Se + Ga2Se3 → 2 Na3GaSe3 | -12 |
| K | 3 K2Se + Ga2Se3 → 2 K3GaSe3 | -29 |
| Cs | 3 Cs2Se + Ga2Se3 → 2 Cs3GaSe3 | -36 |